# Crystal structure (calculated, from a machine-learned potential, ±0.03 eV/atom)

CsNb3P3O15
Space group Pmn2_1 (No. 31), 88 atoms in the conventional cell
Cell: a = 6.436 Å, b = 14.775 Å, c = 13.438 Å
Cs ×2 at 0.0000 0.4204 0.5096; neighbours 14 O at 3.02–4.00 Å
Cs ×2 at 0.0000 0.0797 0.4887; neighbours 14 O at 3.04–4.00 Å
Nb ×2 at 0.0000 0.1384 0.0644; neighbours 6 O at 1.86–2.06 Å
Nb ×2 at 0.0000 0.3614 0.9370; neighbours 6 O at 1.86–2.05 Å
Nb ×2 at 0.0000 0.4771 0.1878; neighbours 6 O at 1.83–2.04 Å
Nb ×2 at 0.0000 0.0232 0.8126; neighbours 6 O at 1.83–2.05 Å
Nb ×2 at 0.0000 0.7277 0.1390; neighbours 6 O at 1.85–2.11 Å
Nb ×2 at 0.0000 0.7728 0.8570; neighbours 6 O at 1.90–2.08 Å
P ×2 at 0.0000 0.5448 0.7701; neighbours 4 O at 1.52–1.55 Å
P ×2 at 0.0000 0.9540 0.2296; neighbours 4 O at 1.52–1.54 Å
P ×2 at 0.0000 0.2583 0.2914; neighbours 4 O at 1.52 Å
P ×2 at 0.0000 0.2420 0.7100; neighbours 4 O at 1.51–1.54 Å
P ×2 at 0.0000 0.6319 0.3705; neighbours 4 O at 1.51–1.53 Å
P ×2 at 0.0000 0.8691 0.6285; neighbours 4 O at 1.50–1.53 Å
O ×2 at 0.0000 0.4268 0.0636; neighbours 2 Nb at 1.83–1.96 Å, 2 Cs at 4.00 Å
O ×2 at 0.0000 0.0744 0.9363; neighbours 2 Nb at 1.83–1.96 Å, 2 Cs at 4.00 Å
O ×2 at 0.0000 0.6403 0.8114; neighbours 1 P at 1.52 Å, 1 Nb at 2.05 Å
O ×2 at 0.0000 0.8584 0.1880; neighbours 1 P at 1.52 Å, 1 Nb at 2.04 Å
O ×2 at 0.0000 0.7493 0.0032; neighbours 2 Nb at 1.85–2.00 Å
O ×2 at 0.0000 0.0183 0.1416; neighbours 1 P at 1.52 Å, 1 Nb at 2.06 Å
O ×2 at 0.0000 0.4804 0.8580; neighbours 1 P at 1.52 Å, 1 Nb at 2.05 Å
O ×2 at 0.0000 0.2503 0.0015; neighbours 2 Nb at 1.86 Å
O ×4 at 0.3104 0.4727 0.2021; neighbours 1 P at 1.55 Å, 1 Nb at 2.01 Å, 1 Cs at 3.27 Å
O ×4 at 0.6895 0.0288 0.7976; neighbours 1 P at 1.54 Å, 1 Nb at 2.01 Å, 1 Cs at 3.26 Å
O ×2 at 0.0000 0.5993 0.1335; neighbours 2 Nb at 1.90–1.95 Å, 2 Cs at 3.63 Å
O ×2 at 0.0000 0.9012 0.8661; neighbours 2 Nb at 1.90–1.94 Å, 2 Cs at 3.63 Å
O ×4 at 0.1920 0.6373 0.4379; neighbours 1 P at 1.53 Å, 1 Nb at 1.98 Å, 1 Cs at 3.57 Å
O ×4 at 0.8078 0.8640 0.5612; neighbours 1 P at 1.53 Å, 1 Nb at 1.98 Å, 1 Cs at 3.55 Å
O ×2 at 0.0000 0.1973 0.2006; neighbours 1 P at 1.52 Å, 1 Nb at 2.03 Å
O ×2 at 0.0000 0.3008 0.8018; neighbours 1 P at 1.51 Å, 1 Nb at 2.02 Å
O ×4 at 0.3121 0.7353 0.1440; neighbours 1 P at 1.54 Å, 1 Nb at 2.01 Å, 2 Cs at 3.16–3.65 Å
O ×4 at 0.6863 0.7624 0.8586; neighbours 1 P at 1.53 Å, 1 Nb at 2.02 Å, 2 Cs at 3.15–3.58 Å
O ×2 at 0.0000 0.3583 0.2641; neighbours 1 P at 1.52 Å, 1 Nb at 2.03 Å, 1 Cs at 3.42 Å
O ×2 at 0.0000 0.1416 0.7333; neighbours 1 P at 1.52 Å, 1 Nb at 2.05 Å, 1 Cs at 3.41 Å
O ×2 at 0.0000 0.5371 0.3248; neighbours 1 P at 1.53 Å, 1 Nb at 2.04 Å, 1 Cs at 3.02 Å
O ×2 at 0.0000 0.9634 0.6752; neighbours 1 P at 1.53 Å, 1 Nb at 2.05 Å, 1 Cs at 3.04 Å
O ×2 at 0.0000 0.7065 0.2942; neighbours 1 P at 1.51 Å, 1 Nb at 2.11 Å
O ×2 at 0.0000 0.7937 0.7037; neighbours 1 P at 1.50 Å, 1 Nb at 2.08 Å
Volume 319.4 Å³ per formula unit, formation energy -2.718 eV/atom